## Crystal structures of MgBiTiO5 (computed, machine-learned potential, ±1.2 kcal/mol)

A) P2_1/c, 101.6 Å³ per formula unit, relative energy 0.0 kcal/mol; a = 5.079 Å, b = 15.384 Å, c = 10.402 Å, β = 91.4 °
   Mg: 5 O at 1.97–2.13 Å
   Ti: 6 O at 1.74–2.35 Å
   Bi: 6 O at 2.04–2.56 Å
   O: 0 to 2 Ti at 1.74–2.35 Å, 0 to 2 Bi at 2.04–2.56 Å, 0 to 2 Mg at 1.97–2.13 Å

B) Pc, 108.3 Å³ per formula unit, relative energy 1.6 kcal/mol; a = 5.257 Å, b = 10.696 Å, c = 8.208 Å, β = 110.2 °
   Mg: 6 O at 1.99–2.33 Å
   Ti: 5 O at 1.76–2.61 Å
   Bi: 6 O at 2.04–2.48 Å
   O: 0 to 2 Ti at 1.76–2.61 Å, 1 to 2 Bi at 2.04–2.48 Å, 1 to 2 Mg at 1.99–2.33 Å